Isostructural Tc3M, M = Co, Rh and Ir, P6_3/mmc (No. 194) (calculated, ±0.05 eV/atom)

Tc3Co: a 5.344 Å; c 4.270 Å; M–Tc distance 2.63 Å; formation energy -0.057 eV/atom. Tc3Rh: a 5.464 Å; c 4.323 Å; M–Tc distance 2.71 Å; formation energy -0.172 eV/atom. Tc3Ir: a 5.477 Å; c 4.332 Å; M–Tc distance 2.71 Å; formation energy -0.241 eV/atom.

* * *

Isostructural LTc2, L = Tb, Dy, Ho, Er, Tm and Lu, P6_3/mmc (No. 194) (±5 kJ/mol per atom)

| compound | a (Å) | c (Å) | L–Tc distance (Å) | formation energy (kJ/mol) |
| --- | --- | --- | --- | --- |
| TbTc2 | 5.358 | 8.836 | 3.14 | -47 |
| DyTc2 | 5.346 | 8.808 | 3.14 | -55 |
| HoTc2 | 5.336 | 8.785 | 3.13 | -62 |
| ErTc2 | 5.326 | 8.761 | 3.12 | -69 |
| TmTc2 | 5.317 | 8.742 | 3.11 | -71 |
| LuTc2 | 5.294 | 8.726 | 3.10 | -76 |

* * *

TcNiAl2 polymorphs (±3 kJ/mol)

1) Fm-3m, 51.4 Å³ per formula unit, relative energy 16.5 kJ/mol
   Al: 4 Ni at 2.55 Å, 4 Tc at 2.55 Å, 6 Al at 2.95 Å
   Tc: 8 Al at 2.55 Å, 6 Ni at 2.95 Å
   Ni: 8 Al at 2.55 Å, 6 Tc at 2.95 Å
2) P4/mmm, 51.7 Å³ per formula unit, relative energy 0.0 kJ/mol
   Al: 4 Tc at 2.57 Å, 4 Ni at 2.57 Å, 4 Al at 2.87 Å
   Tc: 8 Al at 2.57 Å, 4 Ni at 2.87 Å, 2 Tc at 3.13 Å
   Ni: 8 Al at 2.57 Å, 4 Tc at 2.87 Å

* * *

MnTcAl2 polymorphs

A) Immm, 56.9 Å³ per formula unit, energy above the lowest 7.6 kJ/mol; a = 3.484 Å, b = 4.159 Å, c = 7.854 Å
   Mn (0.000, 0.000, 0.500): 8 Al at 2.63–2.86 Å, 4 Tc at 2.71 Å, 2 Mn at 3.48 Å
   Al (0.000, 0.500, 0.750): 4 Tc at 2.62–2.86 Å, 4 Mn at 2.63–2.86 Å, 4 Al at 2.71 Å
   Tc (0.500, 0.500, 0.500): 8 Al at 2.62–2.86 Å, 4 Mn at 2.71 Å, 2 Tc at 3.48 Å

B) Fm-3m, 55.2 Å³ per formula unit, energy above the lowest 0.0 kJ/mol; a = 6.043 Å
   Mn (0.000, 0.000, 0.000): 8 Al at 2.62 Å, 6 Tc at 3.02 Å
   Al (0.250, 0.250, 0.250): 4 Tc at 2.62 Å, 4 Mn at 2.62 Å, 6 Al at 3.02 Å
   Tc (0.500, 0.500, 0.500): 8 Al at 2.62 Å, 6 Mn at 3.02 Å

* * *

TcAs3 polymorphs

a) Fm-3m, 64.2 Å³ per formula unit, relative energy 147.6 kJ/mol; a = 6.355 Å
   Tc (0.000, 0.500, 0.500): 14 As at 2.75–3.18 Å
   As (0.250, 0.750, 0.750): 4 As at 2.75 Å, 4 Tc at 2.75 Å
   As (0.000, 0.500, 0.000): 8 As at 2.75 Å, 6 Tc at 3.18 Å

b) Imm2, 69.9 Å³ per formula unit, relative energy 0.0 kJ/mol; a = 3.793 Å, b = 7.647 Å, c = 4.823 Å
   Tc (0.500, 0.500, 0.319): 8 As at 2.46–2.72 Å
   As (0.000, 0.687, 0.593): 2 As at 2.41–2.85 Å, 3 Tc at 2.63–2.72 Å
   As (0.500, 0.000, 0.495): 2 As at 2.41 Å, 2 Tc at 2.46 Å

* * *

BeTi2Tc polymorphs (±0.6 kcal/mol)

1) Imm2, 56.5 Å³ per formula unit, relative energy 11.6 kcal/mol; a = 3.175 Å, b = 4.161 Å, c = 8.548 Å
   Ti (0.500, 0.500, 0.135): 4 Be at 2.63 Å, 4 Tc at 2.67–2.97 Å, 6 Ti at 2.77–3.17 Å
   Ti (0.500, 0.000, 0.369): 4 Tc at 2.62 Å, 4 Be at 2.73–2.92 Å, 6 Ti at 2.77–3.17 Å
   Be (0.000, 0.000, 0.109): 2 Tc at 2.48 Å, 8 Ti at 2.63–2.92 Å
   Tc (0.000, 0.500, 0.386): 2 Be at 2.48 Å, 8 Ti at 2.62–2.97 Å, 2 Tc at 3.17 Å
2) Fm-3m, 56.2 Å³ per formula unit, relative energy 0.0 kcal/mol; a = 6.079 Å
   Ti (0.250, 0.750, 0.750): 4 Tc at 2.63 Å, 4 Be at 2.63 Å, 6 Ti at 3.04 Å
   Be (0.500, 0.000, 0.000): 8 Ti at 2.63 Å
   Tc (0.000, 0.000, 0.000): 8 Ti at 2.63 Å